Relaxed crystal structures (calculated, machine-learned potential, ±0.03 eV per atom)

### MgNiV2Te2O10
Space group P1 (No. 1), 16 atoms in the conventional cell
Cell: a = 5.047 Å, b = 6.396 Å, c = 6.561 Å, α = 77.35 °, β = 69.41 °, γ = 82.80 °
Mg ×1 at 0.8719 0.8323 0.2117; neighbours 6 O at 1.98–2.36 Å
V ×1 at 0.7193 0.3883 0.6062; neighbours 6 O at 1.68–2.20 Å
V ×1 at 0.2953 0.5946 0.4135; neighbours 6 O at 1.81–2.11 Å
Ni ×1 at 0.9911 0.4819 0.9992; neighbours 6 O at 1.99–2.25 Å
Te ×1 at 0.3499 0.1759 0.2338; neighbours 3 O at 1.87–1.90 Å
Te ×1 at 0.6021 0.8265 0.7726; neighbours 3 O at 1.85–1.92 Å
O ×1 at 0.6812 0.4922 0.3097; neighbours 2 V at 1.91–1.98 Å, 1 Ni at 2.10 Å, 1 Mg at 2.36 Å
O ×1 at 0.2196 0.6139 0.1604; neighbours 1 V at 1.81 Å, 1 Mg at 2.08 Å, 1 Ni at 2.16 Å
O ×1 at 0.8672 0.8080 0.9166; neighbours 1 Te at 1.87 Å, 1 Mg at 1.98 Å, 1 Ni at 2.11 Å
O ×1 at 0.8696 0.7148 0.5255; neighbours 1 Te at 1.92 Å, 1 Mg at 2.03 Å, 2 V at 2.11–2.20 Å
O ×1 at 0.6193 0.1099 0.6281; neighbours 1 Te at 1.85 Å, 1 V at 1.87 Å
O ×1 at 0.4358 0.8874 0.3516; neighbours 1 Te at 1.90 Å, 1 V at 1.99 Å, 1 Mg at 2.08 Å
O ×1 at 0.1298 0.2904 0.4854; neighbours 1 Te at 1.88 Å, 2 V at 2.01–2.11 Å
O ×1 at 0.0628 0.1318 0.1319; neighbours 1 Te at 1.87 Å, 1 Mg at 2.13 Å, 1 Ni at 2.25 Å
O ×1 at 0.7494 0.3969 0.8516; neighbours 1 V at 1.68 Å, 1 Ni at 1.99 Å
O ×1 at 0.3152 0.5157 0.6922; neighbours 2 V at 1.82–2.03 Å, 1 Ni at 2.09 Å
Volume 193.2 Å³ per formula unit, formation energy -29.48 eV per formula unit

---

### MgNi2Ti2O6
Space group P-1 (No. 2), 11 atoms in the conventional cell
Cell: a = 4.998 Å, b = 5.035 Å, c = 5.626 Å, α = 113.04 °, β = 90.58 °, γ = 119.65 °
Mg ×1 at 0.0000 0.0000 0.0000; neighbours 6 O at 2.02–2.05 Å
Ti ×2 at 0.7949 0.6375 0.4818; neighbours 6 O at 1.92–2.28 Å, 1 Ti at 2.62 Å
Ni ×2 at 0.3507 0.7065 0.0587; neighbours 6 O at 2.02–2.31 Å
O ×2 at 0.0499 0.4572 0.2443; neighbours 2 Ni at 2.03–2.19 Å, 2 Ti at 2.03–2.11 Å, 1 Mg at 2.05 Å
O ×2 at 0.4142 0.1759 0.2378; neighbours 2 Ti at 2.00–2.08 Å, 1 Mg at 2.02 Å, 2 Ni at 2.02–2.15 Å
O ×2 at 0.7717 0.8274 0.2520; neighbours 2 Ti at 1.92–2.28 Å, 1 Mg at 2.02 Å, 2 Ni at 2.04–2.31 Å
Volume 109.5 Å³ per formula unit, formation energy -25.71 eV per formula unit